# Relaxed crystal structures (calculated, from a machine-learned potential, ±4 kJ/mol per atom)

### CsBeAsO4
Space group Pna2_1 (No. 33), 28 atoms in the conventional cell
Cell: a = 9.334 Å, b = 8.794 Å, c = 5.135 Å
Cs ×4 at 0.0056 0.3166 0.4974; neighbours 14 O at 2.99–4.05 Å
Be ×4 at 0.1714 0.0952 0.9986; neighbours 4 O at 1.62–1.64 Å
As ×4 at 0.1754 0.9150 0.5003; neighbours 4 O at 1.66–1.68 Å
O ×4 at 0.9995 0.1211 0.0152; neighbours 1 Be at 1.62 Å, 1 As at 1.66 Å, 3 Cs at 3.02–3.85 Å
O ×4 at 0.2741 0.4612 0.6971; neighbours 1 Be at 1.64 Å, 1 As at 1.68 Å, 4 Cs at 2.99–4.05 Å
O ×4 at 0.2595 0.7566 0.5935; neighbours 1 Be at 1.63 Å, 1 As at 1.67 Å, 4 Cs at 3.06–3.99 Å
O ×4 at 0.7239 0.4445 0.7039; neighbours 1 Be at 1.63 Å, 1 As at 1.68 Å, 3 Cs at 3.05–3.61 Å
Volume 105.4 Å³ per formula unit, formation energy -1518 kJ/mol

---

### Ho2Pa2O5
Space group Pmm2 (No. 25), 9 atoms in the conventional cell
Cell: a = 3.701 Å, b = 7.450 Å, c = 5.434 Å
Ho ×2 at 0.0000 0.7536 0.6384; neighbours 5 O at 2.29–2.32 Å
Pa ×1 at 0.5000 0.5000 0.1319; neighbours 4 O at 2.20–2.31 Å
Pa ×1 at 0.5000 0.0000 0.1469; neighbours 6 O at 2.26–2.38 Å
O ×2 at 0.5000 0.7579 0.8952; neighbours 2 Pa at 2.26–2.31 Å, 2 Ho at 2.32 Å
O ×1 at 0.0000 0.0000 0.3868; neighbours 2 Pa at 2.26 Å, 2 Ho at 2.29 Å
O ×2 at 0.5000 0.7315 0.3836; neighbours 2 Pa at 2.20–2.38 Å, 2 Ho at 2.32 Å
Volume 149.8 Å³ per formula unit, formation energy -2838 kJ/mol